Crystal structures (computed, ±0.03 eV/atom)

K2TlCPO7
Space group P2_1/m (No. 11), 24 atoms in the conventional cell
Cell: a = 5.426 Å, b = 7.069 Å, c = 9.834 Å, β = 90.46 °
K ×4 at 0.7564 0.0236 0.7823
Tl ×2 at 0.2162 0.7500 0.6224
P ×2 at 0.2821 0.2500 0.5716
C ×2 at 0.2748 0.7500 0.8949
O ×2 at 0.6707 0.2500 0.9822
O ×2 at 0.0537 0.7500 0.8461
O ×2 at 0.4509 0.7500 0.8017
O ×4 at 0.1994 0.0735 0.6485
O ×2 at 0.8237 0.7500 0.5755
O ×2 at 0.5699 0.2500 0.5616
Volume 188.6 Å³ per formula unit, formation energy -1.951 eV/atom

K2TmCPO7
Space group P2_1/m (No. 11), 24 atoms in the conventional cell
Cell: a = 5.594 Å, b = 7.002 Å, c = 9.928 Å, β = 90.35 °
K ×4 at 0.2482 0.4800 0.2826
Tm ×2 at 0.7087 0.7500 0.1247
P ×2 at 0.7879 0.2500 0.0674
C ×2 at 0.7640 0.7500 0.3948
O ×2 at 0.2029 0.2500 0.4816
O ×2 at 0.5536 0.7500 0.3381
O ×2 at 0.9410 0.7500 0.3085
O ×4 at 0.7063 0.0694 0.1415
O ×2 at 0.3218 0.7500 0.0759
O ×2 at 0.0640 0.2500 0.0567
Volume 194.4 Å³ per formula unit, formation energy -2.660 eV/atom


Crystal structures (±3 kJ/mol per atom)

K2VCPO7
Space group P2_1/m (No. 11), 24 atoms in the conventional cell
Cell: a = 5.491 Å, b = 6.705 Å, c = 9.569 Å, β = 90.65 °
K ×4 at 0.7469 0.4743 0.7641; neighbours 7 O at 2.51–3.13 Å
V ×2 at 0.2793 0.7500 0.6366; neighbours 6 O at 1.95–2.10 Å
P ×2 at 0.2269 0.2500 0.5653; neighbours 4 O at 1.53–1.56 Å
C ×2 at 0.2297 0.7500 0.8922; neighbours 3 O at 1.23–1.31 Å
O ×2 at 0.8018 0.2500 0.9805; neighbours 1 C at 1.23 Å, 2 K at 2.57 Å
O ×2 at 0.4404 0.7500 0.8313; neighbours 1 C at 1.30 Å, 1 V at 2.05 Å, 2 K at 2.59 Å
O ×2 at 0.0517 0.7500 0.7994; neighbours 1 C at 1.31 Å, 1 V at 2.01 Å, 2 K at 2.51 Å
O ×2 at 0.6133 0.7500 0.5663; neighbours 1 P at 1.54 Å, 1 V at 1.96 Å, 2 K at 2.74 Å
O ×2 at 0.9554 0.2500 0.5173; neighbours 1 P at 1.56 Å, 1 V at 1.95 Å, 2 K at 3.04 Å
O ×4 at 0.2778 0.0627 0.6515; neighbours 1 P at 1.53 Å, 1 V at 2.10 Å, 2 K at 2.79–3.13 Å
Volume 176.1 Å³ per formula unit, formation energy -2672 kJ/mol

---

K3VCPO7
Space group Pmmn (No. 59), 26 atoms in the conventional cell, origin choice 2
Cell: a = 5.587 Å, b = 6.788 Å, c = 9.457 Å
K ×2 at 0.2500 0.7500 0.0689; neighbours 6 O at 2.65–2.79 Å
K ×4 at 0.7500 0.9895 0.2984; neighbours 9 O at 2.78–2.98 Å
V ×2 at 0.2500 0.2500 0.3416; neighbours 6 O at 2.10–2.16 Å
P ×2 at 0.2500 0.7500 0.4144; neighbours 4 O at 1.53 Å
C ×2 at 0.2500 0.2500 0.0740; neighbours 3 O at 1.27–1.30 Å
O ×2 at 0.7500 0.7500 0.0603; neighbours 1 C at 1.27 Å, 4 K at 2.78–2.79 Å
O ×4 at 0.4470 0.2500 0.1468; neighbours 1 C at 1.30 Å, 1 V at 2.15 Å, 3 K at 2.65–2.84 Å
O ×4 at 0.0246 0.7500 0.5067; neighbours 1 P at 1.53 Å, 1 V at 2.10 Å, 4 K at 2.85–2.98 Å
O ×4 at 0.2500 0.9336 0.3187; neighbours 1 P at 1.54 Å, 1 V at 2.16 Å, 3 K at 2.67–2.83 Å
Volume 179.3 Å³ per formula unit, formation energy -2874 kJ/mol